# ZAu2Al (Fm-3m), Z = Ti, Zr and Hf (computed, from a machine-learned potential, ±1.2 kcal/mol per atom)

compound,a (Å),volume per formula unit (Å³),Z–Au distance (Å),formation energy (kcal/mol)
TiAu2Al,6.377,64.8,2.76,−40
ZrAu2Al,6.561,70.6,2.84,−50
HfAu2Al,6.529,69.6,2.83,−46

# RAuAl (Pnma), R = La, Ce, Pr, Nd, Sm, Eu, Tb, Dy, Ho, Er and Tm

| compound | a (Å) | b (Å) | c (Å) | volume per formula unit (Å³) | R–Au distance (Å) | energy of formation (kcal/mol) |
| --- | --- | --- | --- | --- | --- | --- |
| LaAuAl | 7.656 | 4.630 | 7.638 | 67.7 | 3.11 | -52 |
| CeAuAl | 7.526 | 4.568 | 7.668 | 65.9 | 3.09 | -53 |
| PrAuAl | 7.474 | 4.552 | 7.657 | 65.1 | 3.08 | -54 |
| NdAuAl | 7.408 | 4.534 | 7.672 | 64.4 | 3.07 | -55 |
| SmAuAl | 7.307 | 4.495 | 7.682 | 63.1 | 3.04 | -56 |
| EuAuAl | 7.507 | 4.620 | 7.708 | 66.8 | 3.10 | -45 |
| TbAuAl | 7.172 | 4.442 | 7.692 | 61.3 | 3.02 | -57 |
| DyAuAl | 7.130 | 4.430 | 7.682 | 60.7 | 3.01 | -58 |
| HoAuAl | 7.092 | 4.418 | 7.675 | 60.1 | 2.99 | -58 |
| ErAuAl | 7.056 | 4.405 | 7.673 | 59.6 | 2.98 | -58 |
| TmAuAl | 7.030 | 4.396 | 7.670 | 59.3 | 2.98 | -58 |

# RAu3Al7 (R-3c), R = Ce, Pr, Nd, Sm, Gd, Tb, Dy, Ho, Er, Tm and Lu (±5 kJ/mol per atom)

| compound | a (Å) | c (Å) | R–Au distance (Å) | formation energy (kJ/mol) |
| --- | --- | --- | --- | --- |
| CeAu3Al7 | 8.068 | 21.051 | 3.25 | -581 |
| PrAu3Al7 | 8.053 | 21.037 | 3.25 | -583 |
| NdAu3Al7 | 8.042 | 21.010 | 3.24 | -583 |
| SmAu3Al7 | 8.022 | 20.968 | 3.23 | -580 |
| GdAu3Al7 | 8.008 | 20.934 | 3.22 | -577 |
| TbAu3Al7 | 7.997 | 20.915 | 3.21 | -575 |
| DyAu3Al7 | 7.990 | 20.910 | 3.21 | -572 |
| HoAu3Al7 | 7.982 | 20.896 | 3.21 | -570 |
| ErAu3Al7 | 7.975 | 20.885 | 3.20 | -565 |
| TmAu3Al7 | 7.969 | 20.883 | 3.20 | -557 |
| LuAu3Al7 | 7.952 | 20.861 | 3.19 | -542 |

# ZAu2Al2 (P4/nmm), Z = Ce, Pr, Nd, Sm and Eu (±0.05 eV per atom)

CeAu2Al2: a 4.391 Å; c 10.349 Å; volume per formula unit 99.7 Å³; formation energy -3.85 eV per formula unit. PrAu2Al2: a 4.364 Å; c 10.378 Å; volume per formula unit 98.8 Å³; formation energy -3.85 eV per formula unit. NdAu2Al2: a 4.349 Å; c 10.378 Å; volume per formula unit 98.1 Å³; formation energy -3.82 eV per formula unit. SmAu2Al2: a 4.317 Å; c 10.417 Å; volume per formula unit 97.1 Å³; formation energy -3.77 eV per formula unit. EuAu2Al2: a 4.429 Å; c 10.366 Å; volume per formula unit 101.7 Å³; formation energy -3.23 eV per formula unit.

# Crystal structures (±5 kJ/mol per atom)

### DyAu3Al7
Space group R-3c (No. 167), 66 atoms in the conventional cell
Cell: a = 7.990 Å, c = 20.910 Å
Dy ×6 at 0.3333 0.6667 0.1667; neighbours 6 Au at 3.21 Å, 12 Al at 3.29–3.33 Å
Al ×36 at 0.3437 0.8734 0.3038; neighbours 3 Au at 2.56–2.64 Å, 5 Al at 2.79–2.86 Å, 2 Dy at 3.29–3.33 Å
Al ×6 at 0.0000 0.0000 0.2500; neighbours 3 Au at 2.60 Å, 6 Al at 2.86 Å
Au ×18 at 0.9917 0.3333 0.0833; neighbours 7 Al at 2.56–2.64 Å, 2 Dy at 3.21 Å
Volume 192.7 Å³ per formula unit, formation energy -572 kJ/mol
Same arrangement of atoms: NdAu3Al7, SmAu3Al7, GdAu3Al7, CeAu3Al7

---

### Dy2AuAl6Si4
Space group R-3m (No. 166), 39 atoms in the conventional cell
Cell: a = 4.167 Å, c = 50.051 Å
Dy ×6 at 0.6667 0.3333 0.8989; neighbours 6 Si at 2.93 Å, 6 Al at 3.36–3.45 Å, 6 Dy at 4.17 Å
Al ×6 at 0.3333 0.6667 0.8520; neighbours 4 Si at 2.49–2.53 Å, 3 Dy at 3.36 Å
Al ×6 at 0.0000 0.0000 0.9482; neighbours 3 Si at 2.53 Å, 1 Au at 2.59 Å, 3 Al at 2.99 Å, 3 Dy at 3.45 Å
Al ×6 at 0.0000 0.0000 0.6829; neighbours 3 Au at 2.54 Å, 1 Si at 2.57 Å, 6 Al at 2.91–2.99 Å
Si ×6 at 0.3333 0.6667 0.9324; neighbours 4 Al at 2.53–2.57 Å, 3 Dy at 2.93 Å
Si ×6 at 0.3333 0.6667 0.8016; neighbours 4 Al at 2.49–2.53 Å, 3 Dy at 2.94 Å
Au ×3 at 0.3333 0.6667 0.6667; neighbours 8 Al at 2.54–2.59 Å
Volume 250.9 Å³ per formula unit, formation energy -528 kJ/mol
Same arrangement of atoms: Tb2AuAl6Si4, Gd2AuAl6Si4, Tb2PtAl6Si4, Gd2PtAl6Si4

---

### ErAuAl
Space group Pnma (No. 62), 12 atoms in the conventional cell
Cell: a = 7.056 Å, b = 4.405 Å, c = 7.673 Å
Er ×4 at 0.0076 0.2500 0.1994; neighbours 6 Au at 2.98–3.40 Å, 6 Al at 3.07–3.27 Å, 6 Er at 3.61–4.41 Å
Al ×4 at 0.1762 0.2500 0.5795; neighbours 4 Au at 2.59–2.76 Å, 6 Er at 3.07–3.27 Å
Au ×4 at 0.2858 0.2500 0.9066; neighbours 4 Al at 2.59–2.76 Å, 6 Er at 2.98–3.40 Å
Volume 59.6 Å³ per formula unit, formation energy -244 kJ/mol

---

### ErAuAl4Ge2
Space group R-3m (No. 166), 24 atoms in the conventional cell
Cell: a = 4.190 Å, c = 30.545 Å
Er ×3 at 0.0000 0.0000 0.5000; neighbours 6 Ge at 2.93 Å, 6 Al at 3.50 Å, 6 Er at 4.19 Å
Al ×6 at 0.6667 0.3333 0.4174; neighbours 1 Au at 2.57 Å, 3 Ge at 2.57 Å, 3 Al at 3.00 Å, 3 Er at 3.50 Å
Al ×6 at 0.6667 0.3333 0.6407; neighbours 3 Au at 2.55 Å, 1 Ge at 2.64 Å, 6 Al at 2.89–3.00 Å
Ge ×6 at 0.6667 0.3333 0.5543; neighbours 4 Al at 2.57–2.64 Å, 3 Er at 2.93 Å
Au ×3 at 0.3333 0.6667 0.6667; neighbours 8 Al at 2.55–2.57 Å
Volume 154.8 Å³ per formula unit, formation energy -369 kJ/mol
Same arrangement of atoms: GdAuAl4Ge2

---

### EuAu2Al2
Space group P4/nmm (No. 129), 10 atoms in the conventional cell, origin choice 2
Cell: a = 4.429 Å, c = 10.366 Å
Eu ×2 at 0.7500 0.7500 0.7511; neighbours 9 Au at 3.38–3.95 Å, 9 Al at 3.38–3.90 Å, 4 Eu at 4.43 Å
Al ×2 at 0.7500 0.7500 0.1274; neighbours 5 Au at 2.52–2.58 Å, 5 Eu at 3.38–3.90 Å
Al ×2 at 0.7500 0.2500 0.5000; neighbours 4 Au at 2.59 Å, 4 Eu at 3.42 Å
Au ×2 at 0.7500 0.7500 0.3705; neighbours 5 Al at 2.52–2.59 Å, 5 Eu at 3.38–3.95 Å
Au ×2 at 0.7500 0.2500 0.0000; neighbours 4 Al at 2.58 Å, 4 Au at 3.13 Å, 4 Eu at 3.40 Å
Volume 101.7 Å³ per formula unit, formation energy -312 kJ/mol
Same arrangement of atoms: CeRh2P2, ThPt2Ge2, ThIr2Ge2, PrRh2P2

---

### K2AlAuF6
Space group Fm-3m (No. 225), 40 atoms in the conventional cell
Cell: a = 8.429 Å
K ×8 at 0.2500 0.2500 0.2500; neighbours 12 F at 3.00 Å
Al ×4 at 0.0000 0.5000 0.5000; neighbours 6 F at 1.80 Å
Au ×4 at 0.0000 0.5000 0.0000
F ×24 at 0.5000 0.0000 0.7133; neighbours 1 Al at 1.80 Å, 4 K at 3.00 Å
Volume 149.7 Å³ per formula unit, formation energy -2717 kJ/mol

---

### GdAuAl4Ge2
Space group R-3m (No. 166), 24 atoms in the conventional cell
Cell: a = 4.201 Å, c = 30.872 Å
Gd ×3 at 0.0000 0.0000 0.5000; neighbours 6 Ge at 2.98 Å, 6 Al at 3.54 Å, 6 Gd at 4.20 Å
Al ×6 at 0.6667 0.3333 0.6412; neighbours 3 Au at 2.55 Å, 1 Ge at 2.63 Å, 6 Al at 2.89–3.01 Å
Al ×6 at 0.3333 0.6667 0.5833; neighbours 3 Ge at 2.57 Å, 1 Au at 2.57 Å, 3 Al at 3.01 Å, 3 Gd at 3.54 Å
Ge ×6 at 0.6667 0.3333 0.5560; neighbours 4 Al at 2.57–2.63 Å, 3 Gd at 2.98 Å
Au ×3 at 0.3333 0.6667 0.6667; neighbours 8 Al at 2.55–2.57 Å
Volume 157.2 Å³ per formula unit, formation energy -379 kJ/mol
Same arrangement of atoms: ErAuAl4Ge2

---

### Gd2AuAl6Si4
Space group R-3m (No. 166), 39 atoms in the conventional cell
Cell: a = 4.172 Å, c = 50.539 Å
Gd ×6 at 0.6667 0.3333 0.7675; neighbours 6 Si at 2.96 Å, 6 Al at 3.39–3.47 Å, 6 Gd at 4.17 Å
Al ×6 at 0.0000 0.0000 0.8147; neighbours 4 Si at 2.49–2.53 Å, 3 Gd at 3.39 Å
Al ×6 at 0.0000 0.0000 0.9486; neighbours 3 Si at 2.53 Å, 1 Au at 2.60 Å, 3 Al at 3.00 Å, 3 Gd at 3.47 Å
Al ×6 at 0.3333 0.6667 0.9839; neighbours 3 Au at 2.54 Å, 1 Si at 2.56 Å, 6 Al at 2.91–3.00 Å
Si ×6 at 0.3333 0.6667 0.9332; neighbours 4 Al at 2.53–2.56 Å, 3 Gd at 2.96 Å
Si ×6 at 0.0000 0.0000 0.8647; neighbours 4 Al at 2.49–2.53 Å, 3 Gd at 2.97 Å
Au ×3 at 0.3333 0.6667 0.6667; neighbours 8 Al at 2.54–2.60 Å
Volume 253.9 Å³ per formula unit, formation energy -535 kJ/mol
Same arrangement of atoms: Gd2PtAl6Si4, Dy2PtAl6Si4, Tb2PtAl6Si4, Tb2AuAl6Si4

# Crystal structures (±0.05 eV/atom)

Au8Al3
Space group R-3c (No. 167), 132 atoms in the conventional cell
Cell: a = 7.685 Å, c = 41.831 Å
Al ×6 at 0.6667 0.3333 0.3333; neighbours 8 Au at 2.60–2.71 Å
Al ×12 at 0.6667 0.3333 0.1779; neighbours 10 Au at 2.59–2.75 Å
Al ×18 at 0.0000 0.3153 0.2500; neighbours 10 Au at 2.68–2.80 Å
Au ×12 at 0.6667 0.3333 0.1160; neighbours 4 Al at 2.59–2.78 Å, 7 Au at 2.73–2.86 Å
Au ×12 at 0.0000 0.0000 0.0649; neighbours 4 Al at 2.71–2.74 Å, 9 Au at 2.88–3.19 Å
Au ×36 at 0.9789 0.6655 0.0173; neighbours 4 Al at 2.60–2.77 Å, 9 Au at 2.84–3.24 Å
Au ×36 at 0.6038 0.6695 0.0517; neighbours 3 Al at 2.67–2.80 Å, 8 Au at 2.77–3.24 Å
Volume 178.3 Å³ per formula unit, formation energy -0.251 eV/atom

Au2Al
Space group Pnnm (No. 58), 30 atoms in the conventional cell
Cell: a = 8.832 Å, b = 16.901 Å, c = 3.199 Å
Al ×2 at 0.0000 0.5000 0.5000; neighbours 10 Au at 2.69–3.05 Å
Al ×4 at 0.9802 0.7017 0.5000; neighbours 9 Au at 2.66–2.76 Å
Al ×4 at 0.0274 0.9013 0.5000; neighbours 9 Au at 2.64–2.79 Å
Au ×4 at 0.3440 0.5137 0.5000; neighbours 5 Al at 2.69–3.05 Å, 8 Au at 2.79–3.20 Å
Au ×4 at 0.3588 0.6872 0.5000; neighbours 4 Al at 2.65–2.69 Å, 8 Au at 2.77–3.20 Å
Au ×4 at 0.3267 0.9043 0.5000; neighbours 5 Al at 2.64–2.76 Å, 7 Au at 2.75–3.20 Å
Au ×4 at 0.3631 0.1062 0.5000; neighbours 4 Al at 2.66–2.69 Å, 8 Au at 2.75–3.20 Å
Au ×4 at 0.3315 0.2880 0.5000; neighbours 5 Al at 2.73–2.79 Å, 8 Au at 2.77–3.20 Å
Volume 47.7 Å³ per formula unit, formation energy -0.309 eV/atom

Au4Al
Space group P2_13 (No. 198), 20 atoms in the conventional cell
Cell: a = 6.889 Å
Al ×4 at 0.0630 0.0630 0.0630; neighbours 12 Au at 2.57–3.02 Å
Au ×4 at 0.6838 0.6838 0.6838; neighbours 3 Al at 2.57 Å, 9 Au at 2.85–2.92 Å
Au ×12 at 0.7875 0.9498 0.3844; neighbours 3 Al at 2.71–3.02 Å, 9 Au at 2.85–2.93 Å
Volume 81.7 Å³ per formula unit, formation energy -0.198 eV/atom

AuAl
Space group Pm-3m (No. 221), 2 atoms in the conventional cell
Cell: a = 3.165 Å
Al ×1 at 0.5000 0.5000 0.5000; neighbours 8 Au at 2.74 Å
Au ×1 at 0.0000 0.0000 0.0000; neighbours 8 Al at 2.74 Å, 6 Au at 3.16 Å
Volume 31.7 Å³ per formula unit, formation energy -0.203 eV/atom

Au2Al
Space group Pnma (No. 62), 12 atoms in the conventional cell
Cell: a = 6.732 Å, b = 3.210 Å, c = 8.858 Å
Al ×4 at 0.8686 0.7500 0.7252; neighbours 9 Au at 2.62–2.80 Å
Au ×4 at 0.3522 0.7500 0.0780; neighbours 5 Al at 2.69–2.80 Å, 8 Au at 2.77–3.21 Å
Au ×4 at 0.9101 0.7500 0.1122; neighbours 4 Al at 2.62–2.66 Å, 8 Au at 2.77–3.21 Å
Volume 47.8 Å³ per formula unit, formation energy -0.309 eV/atom

Cs2AlAuBr6
Space group Fm-3m (No. 225), 40 atoms in the conventional cell
Cell: a = 10.641 Å
Cs ×8 at 0.2500 0.2500 0.7500; neighbours 12 Br at 3.77 Å
Al ×4 at 0.0000 0.5000 0.5000; neighbours 6 Br at 2.50 Å
Au ×4 at 0.5000 0.5000 0.5000; neighbours 6 Br at 2.82 Å
Br ×24 at 0.2354 0.5000 0.5000; neighbours 1 Al at 2.50 Å, 1 Au at 2.82 Å, 4 Cs at 3.77 Å
Volume 301.2 Å³ per formula unit, formation energy -1.320 eV/atom

# JAuAs (P6_3/mmc), J = Ca, Sr and Ba (±1.2 kcal/mol per atom)

| compound | a (Å) | c (Å) | volume per formula unit (Å³) | J–As distance (Å) | formation energy (kcal/mol) |
| --- | --- | --- | --- | --- | --- |
| CaAuAs | 4.378 | 7.869 | 65.3 | 3.20 | -62 |
| SrAuAs | 4.441 | 8.407 | 71.8 | 3.32 | -67 |
| BaAuAs | 4.516 | 9.002 | 79.5 | 3.44 | -70 |

# Crystal structure (±3 kJ/mol per atom)

### Rb2AuAsF6
Space group Fm-3m (No. 225), 40 atoms in the conventional cell
Cell: a = 8.908 Å
Rb ×8 at 0.7500 0.2500 0.2500; neighbours 12 F at 3.16 Å
As ×4 at 0.0000 0.0000 0.0000; neighbours 6 F at 2.02 Å
Au ×4 at 0.0000 0.0000 0.5000
F ×24 at 0.2273 0.0000 0.0000; neighbours 1 As at 2.02 Å, 4 Rb at 3.16 Å
Volume 176.7 Å³ per formula unit, formation energy -1954 kJ/mol

# M2AuAs (Fm-3m), M = Ca, Sr and Ba (±0.05 eV/atom)

| compound | a (Å) | volume per formula unit (Å³) | shortest distance from M (Å) | formation energy (eV/atom) |
| --- | --- | --- | --- | --- |
| Ca2AuAs | 7.195 | 93.1 | 3.12 | -0.958 |
| Sr2AuAs | 7.548 | 107.5 | 3.27 | -0.999 |
| Ba2AuAs | 7.894 | 123.0 | 3.42 | -1.042 |

# Polymorphs of BaAuO2 (±3 kJ/mol)

A) C2/m, 70.6 Å³ per formula unit, relative energy 0.0 kJ/mol; a = 7.281 Å, b = 10.105 Å, c = 3.838 Å, β = 90.2 °
   Ba (0.750, 0.750, 0.500): 6 O at 2.69–2.73 Å
   Au (0.500, 0.500, 0.000): 2 O at 2.02 Å
   Au (0.500, 0.000, 0.000): 4 O at 2.01–2.03 Å
   O (0.751, 0.000, 0.230): 2 Au at 2.02 Å, 2 Ba at 2.73 Å
   O (0.500, 0.801, 0.000): 1 Au at 2.01 Å, 4 Ba at 2.69 Å

B) P4/mmm, 66.4 Å³ per formula unit, relative energy 34.6 kJ/mol; a = 4.263 Å, c = 3.651 Å
   Ba (0.000, 0.000, 0.500): 8 O at 2.81 Å
   Au (0.500, 0.500, 0.000): 4 O at 2.13 Å
   O (0.000, 0.500, 0.000): 2 Au at 2.13 Å, 4 Ba at 2.81 Å